Polymorphs of ReSe2 (computed, from a machine-learned potential, ±7 meV/atom)

a) P-1, 61.4 Å³ per formula unit, energy above the lowest 0 meV/atom; a = 6.586 Å, b = 6.701 Å, c = 6.706 Å, α = 91.9 °, β = 105.0 °, γ = 118.9 °
   Re (0.064, 0.315, 0.491): 6 Se at 2.43–2.62 Å, 1 Re at 2.84 Å
   Re (0.487, 0.290, 0.497): 6 Se at 2.46–2.59 Å, 2 Re at 2.73–2.84 Å
   Se (0.247, 0.382, 0.205): 3 Re at 2.46 Å
   Se (0.720, 0.338, 0.238): 3 Re at 2.43–2.53 Å
   Se (0.226, 0.109, 0.724): 3 Re at 2.49–2.62 Å
   Se (0.756, 0.137, 0.697): 3 Re at 2.57–2.59 Å

b) P-6m2, 61.5 Å³ per formula unit, energy above the lowest 317 meV/atom; a = 3.398 Å, c = 24.586 Å
   Re (0.000, 0.000, 0.500): 6 Se at 2.51 Å
   Re (0.667, 0.333, 0.000): 6 Se at 2.51 Å
   Re (0.000, 0.000, 0.250): 6 Se at 2.51 Å
   Se (0.667, 0.333, 0.437): 3 Re at 2.51 Å
   Se (0.333, 0.667, 0.187): 3 Re at 2.51 Å
   Se (0.333, 0.667, 0.314): 3 Re at 2.51 Å
   Se (0.000, 0.000, 0.063): 3 Re at 2.51 Å

Lowest-energy products of mixtures of solids, 0 K

ReSe2 + 2 Cd -> Re + 2 CdSe
Formation energies (kcal/mol): ReSe2 -31.0; Cd 0.0; Re 0.0; CdSe -34.7.
ΔE = 1×(0.0) + 2×(-34.7) − 1×(-31.0) − 2×(0.0) ≈ -38 ± 4 kcal/mol

2 IrI3 + 3 SnI2 -> 2 Ir + 3 SnI4
Formation energies (kcal/mol): IrI3 -16.6; SnI2 -35.9; Ir 0.0; SnI4 -48.9.
ΔE = 2×(0.0) + 3×(-48.9) − 2×(-16.6) − 3×(-35.9) ≈ -6 ± 8 kcal/mol

NdF3 + 4 Al -> AlF3 + NdAl3
Formation energies (kcal/mol): NdF3 -406; Al 0; AlF3 -362; NdAl3 -46.
ΔE = 1×(-362) + 1×(-46) − 1×(-406) − 4×(0) = -2 ± 4 kcal/mol